Crystal structures (computed, from a machine-learned potential, ±1.2 kcal/mol per atom)

MgRh3
Space group Imm2 (No. 44), 8 atoms in the conventional cell
Cell: a = 2.741 Å, b = 8.708 Å, c = 4.695 Å
Mg ×2 at 0.5000 0.0000 0.1652; neighbours 10 Rh at 2.64–2.77 Å, 2 Mg at 2.74 Å
Rh ×4 at 0.5000 0.2459 0.4952; neighbours 3 Mg at 2.64–2.72 Å, 9 Rh at 2.67–2.74 Å
Rh ×2 at 0.0000 0.0000 0.6778; neighbours 8 Rh at 2.67–2.74 Å, 4 Mg at 2.67–2.77 Å
Volume 56.0 Å³ per formula unit, formation energy -20 kcal/mol

MgRh5
Space group Cm (No. 8), 12 atoms in the conventional cell
Cell: a = 9.798 Å, b = 2.717 Å, c = 6.487 Å, β = 104.66 °
Mg ×2 at 0.8865 0.5000 0.2787; neighbours 10 Rh at 2.62–2.75 Å, 2 Mg at 2.72 Å
Rh ×2 at 0.5037 0.5000 0.9967; neighbours 10 Rh at 2.65–2.72 Å, 2 Mg at 2.75 Å
Rh ×2 at 0.7246 0.0000 0.9463; neighbours 10 Rh at 2.65–2.72 Å, 2 Mg at 2.70 Å
Rh ×2 at 0.8328 0.5000 0.6679; neighbours 11 Rh at 2.63–2.76 Å, 1 Mg at 2.71 Å
Rh ×2 at 0.5580 0.5000 0.6136; neighbours 10 Rh at 2.63–2.72 Å, 2 Mg at 2.75 Å
Rh ×2 at 0.6609 0.0000 0.3302; neighbours 3 Mg at 2.62–2.69 Å, 9 Rh at 2.68–2.76 Å
Volume 83.5 Å³ per formula unit, formation energy -13 kcal/mol

Mg3Rh
Space group P6_3cm (No. 185), 24 atoms in the conventional cell
Cell: a = 7.854 Å, c = 8.246 Å
Mg ×2 at 0.0000 0.0000 0.3164; neighbours 3 Rh at 2.63 Å, 9 Mg at 2.97–3.09 Å
Mg ×4 at 0.3333 0.6667 0.2022; neighbours 3 Rh at 2.67 Å, 9 Mg at 3.02–3.40 Å
Mg ×6 at 0.2827 0.2827 0.5773; neighbours 4 Rh at 2.74–3.37 Å, 8 Mg at 2.91–3.09 Å
Mg ×6 at 0.6245 0.6245 0.4196; neighbours 4 Rh at 2.73–3.12 Å, 9 Mg at 2.91–3.40 Å
Rh ×6 at 0.3269 0.3269 0.2477; neighbours 11 Mg at 2.63–3.37 Å
Volume 73.4 Å³ per formula unit, formation energy -27 kcal/mol

MgScRh2
Space group Fm-3m (No. 225), 16 atoms in the conventional cell
Cell: a = 6.273 Å
Mg ×4 at 0.0000 0.0000 0.0000; neighbours 8 Rh at 2.72 Å, 6 Sc at 3.14 Å
Sc ×4 at 0.5000 0.5000 0.5000; neighbours 8 Rh at 2.72 Å, 6 Mg at 3.14 Å
Rh ×8 at 0.2500 0.2500 0.7500; neighbours 4 Sc at 2.72 Å, 4 Mg at 2.72 Å, 6 Rh at 3.14 Å
Volume 61.7 Å³ per formula unit, formation energy -73 kcal/mol

* * *

Crystal structure (±5 kJ/mol per atom)

### MgRh2Si
Space group Fm-3m (No. 225), 16 atoms in the conventional cell
Cell: a = 5.930 Å
Mg ×4 at 0.0000 0.0000 0.0000; neighbours 8 Rh at 2.57 Å, 6 Si at 2.97 Å
Si ×4 at 0.5000 0.5000 0.5000; neighbours 8 Rh at 2.57 Å, 6 Mg at 2.97 Å
Rh ×8 at 0.7500 0.7500 0.7500; neighbours 4 Si at 2.57 Å, 4 Mg at 2.57 Å, 6 Rh at 2.97 Å
Volume 52.1 Å³ per formula unit, formation energy -292 kJ/mol